# Relaxed crystal structures (computed, machine-learned potential, ±0.03 eV/atom)

### NaCuTe
Space group P4/nmm (No. 129), 6 atoms in the conventional cell, origin choice 2
Cell: a = 4.350 Å, c = 7.052 Å
Na ×2 at 0.2500 0.2500 0.1729
Cu ×2 at 0.7500 0.2500 0.5000
Te ×2 at 0.2500 0.2500 0.7256
Volume 66.7 Å³ per formula unit, formation energy -0.655 eV/atom

### NaCu3Te2
Space group P-1 (No. 2), 6 atoms in the conventional cell
Cell: a = 4.150 Å, b = 4.298 Å, c = 8.035 Å, α = 78.44 °, β = 76.73 °, γ = 62.65 °
Na ×1 at 0.0000 0.0000 0.5000
Cu ×2 at 0.8679 0.9020 0.8943
Cu ×1 at 0.5000 0.5000 0.0000
Te ×2 at 0.7547 0.7083 0.2371
Volume 123.2 Å³ per formula unit, formation energy -0.386 eV/atom

### NaCu3Te2
Space group R-3m (No. 166), 18 atoms in the conventional cell
Cell: a = 4.248 Å, c = 23.454 Å
Na ×3 at 0.6667 0.3333 0.8333
Cu ×3 at 0.0000 0.0000 0.0000
Cu ×6 at 0.6667 0.3333 0.9653
Te ×6 at 0.3333 0.6667 0.9201
Volume 122.2 Å³ per formula unit, formation energy -0.382 eV/atom

### Na2CuTe2
Space group P4/mmm (No. 123), 5 atoms in the conventional cell
Cell: a = 3.300 Å, c = 14.099 Å
Na ×2 at 0.0000 0.0000 0.6131
Cu ×1 at 0.0000 0.0000 0.0000
Te ×2 at 0.0000 0.0000 0.1731
Volume 153.6 Å³ per formula unit, formation energy 0.041 eV/atom

* * *

# Relaxed crystal structure

NaZrCuTe3
Space group Pnma (No. 62), 24 atoms in the conventional cell
Cell: a = 14.353 Å, b = 4.053 Å, c = 10.929 Å
Na ×4 at 0.7276 0.2500 0.5498; neighbours 7 Te at 3.16–3.73 Å, 2 Na at 4.05 Å
Zr ×4 at 0.5109 0.2500 0.8169; neighbours 6 Te at 2.79–3.00 Å, 2 Cu at 3.18 Å, 2 Zr at 4.05 Å
Cu ×4 at 0.9917 0.2500 0.0926; neighbours 4 Te at 2.62–2.70 Å, 2 Cu at 2.87 Å, 2 Zr at 3.18 Å
Te ×4 at 0.6035 0.2500 0.0627; neighbours 3 Zr at 2.92–3.00 Å, 2 Na at 3.16 Å
Te ×4 at 0.8908 0.2500 0.8837; neighbours 3 Cu at 2.65–2.70 Å, 1 Zr at 2.79 Å, 2 Na at 3.21 Å
Te ×4 at 0.8557 0.2500 0.2531; neighbours 1 Cu at 2.62 Å, 2 Zr at 2.87 Å, 3 Na at 3.24–3.73 Å
Volume 158.9 Å³ per formula unit, formation energy -0.887 eV/atom